Relaxed crystal structures (computed, ±5 kJ/mol per atom)

### H3B3SeO9
Space group Pbcn (No. 60), 128 atoms in the conventional cell
Cell: a = 12.050 Å, b = 8.823 Å, c = 14.178 Å
B ×8 at 0.1532 0.4603 0.4351; neighbours 3 O at 1.34–1.40 Å
B ×8 at 0.1457 0.0533 0.9378; neighbours 3 O at 1.34–1.39 Å
B ×8 at 0.2547 0.4220 0.0644; neighbours 4 O at 1.42–1.53 Å
H ×8 at 0.9910 0.5711 0.9237; neighbours 1 O at 0.97 Å
H ×8 at 0.0151 0.0796 0.5744; neighbours 1 O at 0.97 Å
H ×8 at 0.2283 0.7938 0.3135; neighbours 1 O at 1.02 Å
Se ×8 at 0.2185 0.8299 0.6810; neighbours 4 O at 1.57–1.68 Å
O ×8 at 0.0545 0.8938 0.3955; neighbours 1 H at 0.97 Å, 1 B at 1.34 Å
O ×8 at 0.0615 0.5936 0.8942; neighbours 1 H at 0.97 Å, 1 B at 1.34 Å
O ×8 at 0.0911 0.7999 0.6970; neighbours 1 Se at 1.57 Å
O ×8 at 0.1555 0.4470 0.0126; neighbours 2 B at 1.37–1.42 Å
O ×8 at 0.1457 0.0267 0.5206; neighbours 2 B at 1.37–1.43 Å
O ×8 at 0.1993 0.2928 0.7734; neighbours 1 H at 1.02 Å, 1 Se at 1.67 Å
O ×8 at 0.2424 0.5081 0.6628; neighbours 1 B at 1.53 Å, 1 Se at 1.66 Å
O ×8 at 0.2726 0.7439 0.5862; neighbours 1 B at 1.51 Å, 1 Se at 1.68 Å
O ×8 at 0.2464 0.9143 0.3944; neighbours 2 B at 1.39 Å
Volume 188.4 Å³ per formula unit, formation energy -2628 kJ/mol

### SmH8B7O16
Space group P-1 (No. 2), 64 atoms in the conventional cell
Cell: a = 6.802 Å, b = 7.121 Å, c = 12.593 Å, α = 94.91 °, β = 99.19 °, γ = 101.81 °
Sm ×2 at 0.7744 0.7622 0.5448; neighbours 10 O at 2.40–3.21 Å
B ×2 at 0.6778 0.7014 0.2964; neighbours 4 O at 1.46 Å
B ×2 at 0.6573 0.3841 0.6317; neighbours 4 O at 1.44–1.50 Å
B ×2 at 0.9357 0.1784 0.6348; neighbours 4 O at 1.44–1.50 Å
B ×2 at 0.2632 0.7588 0.5411; neighbours 4 O at 1.46–1.49 Å
B ×2 at 0.5807 0.6091 0.7708; neighbours 3 O at 1.35–1.38 Å
B ×2 at 0.8831 0.9808 0.2265; neighbours 3 O at 1.35–1.39 Å
B ×2 at 0.7145 0.3378 0.9823; neighbours 3 O at 1.36–1.37 Å
H ×2 at 0.1237 0.5772 0.6372; neighbours 1 O at 0.97 Å
H ×2 at 0.7986 0.2734 0.7684; neighbours 1 O at 0.99 Å
H ×2 at 0.4742 0.9822 0.6333; neighbours 1 O at 0.97 Å
H ×2 at 0.0425 0.1514 0.1447; neighbours 1 O at 0.97 Å
H ×2 at 0.6016 0.7738 0.9090; neighbours 1 O at 0.98 Å
H ×2 at 0.7333 0.4782 0.1274; neighbours 1 O at 0.98 Å
H ×2 at 0.4458 0.1837 0.9062; neighbours 1 O at 0.98 Å
H ×2 at 0.9538 0.3992 0.9126; neighbours 1 O at 0.99 Å
O ×2 at 0.5441 0.7322 0.3739; neighbours 2 B at 1.44–1.47 Å, 1 Sm at 2.42 Å
O ×2 at 0.7030 0.8555 0.2271; neighbours 2 B at 1.36–1.46 Å
O ×2 at 0.8254 0.1059 0.5256; neighbours 2 B at 1.45–1.49 Å, 2 Sm at 2.44–2.99 Å
O ×2 at 0.6865 0.5782 0.6882; neighbours 2 B at 1.38–1.46 Å, 1 Sm at 2.40 Å
O ×2 at 0.7075 0.4092 0.5263; neighbours 2 B at 1.44–1.47 Å, 2 Sm at 2.44–3.21 Å
O ×2 at 0.5971 0.5172 0.2257; neighbours 2 B at 1.36–1.47 Å
O ×2 at 0.1112 0.6972 0.6086; neighbours 1 H at 0.97 Å, 1 B at 1.46 Å, 1 Sm at 2.45 Å
O ×2 at 0.9503 0.0113 0.6917; neighbours 2 B at 1.39–1.45 Å, 1 Sm at 2.42 Å
O ×2 at 0.8102 0.2889 0.6919; neighbours 1 H at 0.99 Å, 2 B at 1.50 Å
O ×2 at 0.4679 0.8526 0.6007; neighbours 1 H at 0.97 Å, 1 B at 1.47 Å, 1 Sm at 2.49 Å
O ×2 at 0.8700 0.6985 0.3682; neighbours 2 B at 1.44–1.47 Å, 1 Sm at 2.45 Å
O ×2 at 0.9012 0.0890 0.1444; neighbours 1 H at 0.97 Å, 1 B at 1.35 Å
O ×2 at 0.6694 0.7623 0.8466; neighbours 1 H at 0.98 Å, 1 B at 1.35 Å
O ×2 at 0.8157 0.4640 0.0713; neighbours 1 H at 0.98 Å, 1 B at 1.37 Å
O ×2 at 0.5186 0.2423 0.9784; neighbours 1 H at 0.98 Å, 1 B at 1.36 Å
O ×2 at 0.8143 0.3173 0.8970; neighbours 1 H at 0.99 Å, 1 B at 1.37 Å
Volume 292.5 Å³ per formula unit, formation energy -6948 kJ/mol

### Sr2HB11O21
Space group Cc (No. 9), 140 atoms in the conventional cell
Cell: a = 6.568 Å, b = 11.716 Å, c = 18.878 Å, β = 96.50 °
Sr ×4 at 0.0900 0.3107 0.1268; neighbours 10 O at 2.54–2.97 Å
Sr ×4 at 0.5252 0.4617 0.0052; neighbours 10 O at 2.52–3.14 Å
B ×4 at 0.0584 0.4859 0.4734; neighbours 4 O at 1.43–1.50 Å
B ×4 at 0.5273 0.1961 0.4697; neighbours 4 O at 1.44–1.50 Å
B ×4 at 0.5210 0.0902 0.3614; neighbours 3 O at 1.35–1.38 Å
B ×4 at 0.5868 0.4704 0.1675; neighbours 4 O at 1.47 Å
B ×4 at 0.5618 0.2593 0.1679; neighbours 4 O at 1.45–1.48 Å
B ×4 at 0.7903 0.1029 0.1418; neighbours 3 O at 1.36–1.38 Å
B ×4 at 0.6813 0.2113 0.9880; neighbours 3 O at 1.35–1.40 Å
B ×4 at 0.5973 0.3700 0.2789; neighbours 3 O at 1.34–1.39 Å
B ×4 at 0.9379 0.4386 0.6550; neighbours 3 O at 1.36–1.40 Å
B ×4 at 0.8245 0.3318 0.4940; neighbours 3 O at 1.36–1.38 Å
B ×4 at 0.0478 0.2084 0.3160; neighbours 3 O at 1.33–1.36 Å
H ×4 at 0.0018 0.0523 0.3179; neighbours 1 O at 0.99 Å
O ×4 at 0.8708 0.4445 0.5019; neighbours 2 B at 1.36–1.48 Å, 1 Sr at 2.53 Å
O ×4 at 0.8028 0.4731 0.1522; neighbours 2 B at 1.36–1.48 Å, 2 Sr at 2.76–3.14 Å
O ×4 at 0.2269 0.4013 0.4920; neighbours 2 B at 1.35–1.50 Å, 1 Sr at 2.52 Å
O ×4 at 0.4934 0.3667 0.1347; neighbours 2 B at 1.45 Å, 2 Sr at 2.72 Å
O ×4 at 0.0683 0.3236 0.3159; neighbours 1 B at 1.36 Å
O ×4 at 0.9938 0.1170 0.3509; neighbours 1 H at 0.99 Å, 1 B at 1.33 Å, 1 Sr at 3.04 Å
O ×4 at 0.6114 0.3809 0.3525; neighbours 1 B at 1.39 Å
O ×4 at 0.1297 0.2376 0.2555; neighbours 1 B at 1.36 Å, 1 Sr at 2.56 Å
O ×4 at 0.9848 0.0705 0.1327; neighbours 2 B at 1.36–1.47 Å, 2 Sr at 2.76–2.90 Å
O ×4 at 0.5706 0.4726 0.2443; neighbours 2 B at 1.37–1.47 Å
O ×4 at 0.1267 0.4052 0.0040; neighbours 2 B at 1.45–1.47 Å, 2 Sr at 2.60–2.70 Å
O ×4 at 0.0208 0.4908 0.3972; neighbours 2 B at 1.35–1.43 Å
O ×4 at 0.5152 0.0785 0.2884; neighbours 1 B at 1.38 Å
O ×4 at 0.6404 0.0246 0.1525; neighbours 2 B at 1.38–1.40 Å, 1 Sr at 2.57 Å
O ×4 at 0.8947 0.3252 0.6515; neighbours 2 B at 1.36–1.48 Å, 1 Sr at 2.56 Å
O ×4 at 0.6305 0.2985 0.5017; neighbours 2 B at 1.36–1.47 Å, 2 Sr at 2.72–2.90 Å
O ×4 at 0.6098 0.2699 0.2451; neighbours 2 B at 1.34–1.46 Å
O ×4 at 0.8141 0.3004 0.9910; neighbours 2 B at 1.36–1.50 Å, 2 Sr at 2.71–2.97 Å
O ×4 at 0.4758 0.2459 0.9828; neighbours 2 B at 1.38–1.40 Å, 1 Sr at 2.58 Å
O ×4 at 0.5225 0.1941 0.3932; neighbours 2 B at 1.36–1.44 Å
O ×4 at 0.7475 0.2163 0.1388; neighbours 2 B at 1.36–1.48 Å, 1 Sr at 2.54 Å
Volume 360.8 Å³ per formula unit, formation energy -8416 kJ/mol

### Sr2H3B5O11
Space group P1 (No. 1), 42 atoms in the conventional cell
Cell: a = 6.463 Å, b = 6.485 Å, c = 11.269 Å, α = 88.25 °, β = 86.09 °, γ = 61.37 °
Sr ×1 at 0.4745 0.2359 0.2257; neighbours 9 O at 2.49–3.37 Å
Sr ×1 at 0.4702 0.4245 0.7518; neighbours 10 O at 2.56–3.03 Å
Sr ×1 at 0.8851 0.3772 0.4369; neighbours 9 O at 2.50–2.92 Å
Sr ×1 at 0.8797 0.8809 0.9443; neighbours 10 O at 2.48–3.30 Å
B ×1 at 0.3408 0.9488 0.7455; neighbours 3 O at 1.36 Å
B ×1 at 0.9995 0.3407 0.7640; neighbours 4 O at 1.44–1.51 Å
B ×1 at 0.9642 0.0283 0.6584; neighbours 4 O at 1.46–1.49 Å
B ×1 at 0.8848 0.3431 0.9887; neighbours 3 O at 1.36 Å
B ×1 at 0.3768 0.7547 0.2248; neighbours 3 O at 1.36 Å
B ×1 at 0.8709 0.8390 0.4974; neighbours 3 O at 1.36 Å
B ×1 at 0.8238 0.5858 0.1658; neighbours 4 O at 1.44–1.51 Å
B ×1 at 0.7805 0.7689 0.7063; neighbours 4 O at 1.46 Å
B ×1 at 0.0471 0.1483 0.1820; neighbours 4 O at 1.45–1.49 Å
B ×1 at 0.9638 0.8348 0.2715; neighbours 4 O at 1.47 Å
H ×1 at 0.3935 0.3747 0.4866; neighbours 1 O at 1.04 Å
H ×1 at 0.3372 0.6400 0.5141; neighbours 1 O at 0.97 Å
H ×1 at 0.3958 0.0715 0.4755; neighbours 1 O at 0.96 Å
H ×1 at 0.3858 0.4699 0.9844; neighbours 1 O at 1.04 Å
H ×1 at 0.4332 0.6922 0.9773; neighbours 1 O at 0.96 Å
H ×1 at 0.3678 0.1744 0.9858; neighbours 1 O at 0.96 Å
O ×1 at 0.0238 0.3763 0.2093; neighbours 2 B at 1.45 Å, 2 Sr at 2.62–2.66 Å
O ×1 at 0.3218 0.2182 0.4335; neighbours 1 H at 0.96 Å, 2 Sr at 2.50 Å
O ×1 at 0.9110 0.2734 0.6644; neighbours 2 B at 1.46 Å, 2 Sr at 2.63–2.65 Å
O ×1 at 0.9814 0.5715 0.7578; neighbours 2 B at 1.44 Å, 2 Sr at 2.77–2.83 Å
O ×1 at 0.8046 0.5623 0.0346; neighbours 2 B at 1.36–1.51 Å, 1 Sr at 2.51 Å
O ×1 at 0.7862 0.9889 0.7270; neighbours 2 B at 1.46 Å, 2 Sr at 2.56–2.58 Å
O ×1 at 0.9743 0.1492 0.0599; neighbours 2 B at 1.37–1.48 Å, 1 Sr at 2.52 Å
O ×1 at 0.8673 0.7823 0.3827; neighbours 2 B at 1.36–1.47 Å, 2 Sr at 2.63–3.37 Å
O ×1 at 0.2210 0.6771 0.2622; neighbours 2 B at 1.36–1.47 Å, 1 Sr at 2.55 Å
O ×1 at 0.5660 0.7815 0.7665; neighbours 2 B at 1.37–1.47 Å, 2 Sr at 2.68–3.23 Å
O ×1 at 0.7763 0.7399 0.5775; neighbours 2 B at 1.37–1.47 Å, 1 Sr at 2.65 Å
O ×1 at 0.9121 0.0814 0.2692; neighbours 2 B at 1.46 Å, 2 Sr at 2.59–2.67 Å
O ×1 at 0.4575 0.4785 0.5221; neighbours 2 H at 0.97–1.04 Å, 2 Sr at 2.60–2.63 Å
O ×1 at 0.9670 0.9743 0.5305; neighbours 2 B at 1.37–1.49 Å, 1 Sr at 2.61 Å
O ×1 at 0.2000 0.8696 0.7016; neighbours 2 B at 1.36–1.48 Å, 2 Sr at 2.63–3.30 Å
O ×1 at 0.6102 0.5916 0.2298; neighbours 2 B at 1.37–1.50 Å, 2 Sr at 2.84–2.92 Å
O ×1 at 0.8676 0.3064 0.8718; neighbours 2 B at 1.37–1.51 Å, 2 Sr at 2.74–2.82 Å
O ×1 at 0.2564 0.1785 0.7737; neighbours 2 B at 1.36–1.49 Å, 1 Sr at 2.56 Å
O ×1 at 0.8434 0.7969 0.1755; neighbours 2 B at 1.44–1.47 Å, 2 Sr at 2.66–2.74 Å
O ×1 at 0.3191 0.6442 0.9585; neighbours 2 H at 0.96–1.04 Å, 2 Sr at 2.51–2.64 Å
O ×1 at 0.3026 0.9765 0.1833; neighbours 2 B at 1.36–1.49 Å, 1 Sr at 2.49 Å
O ×1 at 0.4870 0.2189 0.9982; neighbours 1 H at 0.96 Å, 3 Sr at 2.48–3.03 Å
Volume 206.8 Å³ per formula unit, formation energy -5327 kJ/mol

### SrH12B12O8
Space group P1 (No. 1), 33 atoms in the conventional cell
Cell: a = 6.927 Å, b = 6.958 Å, c = 7.293 Å, α = 67.37 °, β = 71.29 °, γ = 70.38 °
Sr ×1 at 0.0608 0.9516 0.9748; neighbours 6 O at 2.42–2.71 Å
B ×1 at 0.4234 0.7677 0.5681; neighbours 1 H at 1.19 Å, 5 B at 1.74–1.81 Å
B ×1 at 0.6904 0.6542 0.5562; neighbours 1 H at 1.32 Å, 1 O at 1.37 Å, 3 B at 1.72–1.80 Å
B ×1 at 0.5153 0.5236 0.7519; neighbours 1 H at 1.18 Å, 5 B at 1.72–1.89 Å
B ×1 at 0.5479 0.2657 0.5019; neighbours 1 H at 1.20 Å, 4 B at 1.69–1.73 Å
B ×1 at 0.2959 0.4297 0.5276; neighbours 1 H at 1.18 Å, 5 B at 1.73–1.81 Å
B ×1 at 0.4939 0.5089 0.3194; neighbours 1 H at 1.20 Å, 5 B at 1.71–1.89 Å
B ×1 at 0.2997 0.7105 0.4166; neighbours 1 O at 1.35 Å, 5 B at 1.78–1.95 Å
B ×1 at 0.6976 0.3064 0.2557; neighbours 1 O at 1.23 Å, 2 B at 1.72 Å
B ×1 at 0.4296 0.3039 0.7306; neighbours 1 O at 1.42 Å, 5 B at 1.69–1.89 Å
B ×1 at 0.7030 0.3071 0.6713; neighbours 1 O at 1.26 Å, 2 B at 1.78–1.81 Å
B ×1 at 0.2702 0.5783 0.6927; neighbours 1 O at 1.43 Å, 5 B at 1.76–1.84 Å
B ×1 at 0.5922 0.7252 0.3319; neighbours 1 H at 1.35 Å, 1 O at 1.41 Å, 4 B at 1.80–1.95 Å
H ×1 at 0.3526 0.9345 0.6032; neighbours 1 B at 1.19 Å
H ×1 at 0.7615 0.5809 0.3980; neighbours 2 B at 1.32–1.35 Å
H ×1 at 0.5102 0.5186 0.9169; neighbours 1 B at 1.18 Å
H ×1 at 0.5971 0.0932 0.4783; neighbours 1 B at 1.20 Å
H ×1 at 0.1525 0.3749 0.5278; neighbours 1 B at 1.18 Å
H ×1 at 0.4954 0.5210 0.1503; neighbours 1 B at 1.20 Å
H ×1 at 0.1565 0.1295 0.2920; neighbours 1 O at 0.98 Å
H ×1 at 0.0927 0.3602 0.1524; neighbours 1 O at 0.97 Å
H ×1 at 0.3215 0.1807 0.0268; neighbours 1 O at 1.00 Å
H ×1 at 0.9391 0.7890 0.4714; neighbours 1 O at 0.99 Å
H ×1 at 0.9630 0.6488 0.7947; neighbours 1 O at 0.98 Å
H ×1 at 0.5866 0.9348 0.0508; neighbours 1 O at 0.97 Å
O ×1 at 0.8295 0.7328 0.5888; neighbours 1 H at 0.99 Å, 1 B at 1.37 Å
O ×1 at 0.2054 0.2618 0.2175; neighbours 2 H at 0.97–0.98 Å
O ×1 at 0.8750 0.1765 0.7051; neighbours 1 B at 1.26 Å, 1 Sr at 2.42 Å
O ×1 at 0.0867 0.6294 0.8428; neighbours 1 H at 0.98 Å, 1 B at 1.43 Å, 1 Sr at 2.70 Å
O ×1 at 0.6762 0.8692 0.1488; neighbours 1 H at 0.97 Å, 1 B at 1.41 Å, 1 Sr at 2.71 Å
O ×1 at 0.1591 0.8554 0.3072; neighbours 1 B at 1.35 Å, 1 Sr at 2.51 Å
O ×1 at 0.8442 0.2446 0.1252; neighbours 1 B at 1.23 Å, 1 Sr at 2.49 Å
O ×1 at 0.3752 0.1312 0.9035; neighbours 1 H at 1.00 Å, 1 B at 1.42 Å, 1 Sr at 2.68 Å
Volume 298.1 Å³ per formula unit, formation energy -2966 kJ/mol

### Sr3H2B6O13
Space group P-1 (No. 2), 48 atoms in the conventional cell
Cell: a = 6.599 Å, b = 6.634 Å, c = 11.340 Å, α = 91.16 °, β = 94.50 °, γ = 93.20 °
Sr ×2 at 0.5676 0.3789 0.2650; neighbours 9 O at 2.41–3.26 Å
Sr ×2 at 0.8755 0.7268 0.4783; neighbours 9 O at 2.45–3.31 Å
Sr ×2 at 0.8215 0.2361 0.9723; neighbours 8 O at 2.46–2.79 Å
B ×2 at 0.3236 0.7641 0.4409; neighbours 3 O at 1.34–1.41 Å
B ×2 at 0.5532 0.8543 0.2768; neighbours 4 O at 1.42–1.51 Å
B ×2 at 0.0398 0.3401 0.2283; neighbours 4 O at 1.45–1.50 Å
B ×2 at 0.8811 0.9797 0.2015; neighbours 4 O at 1.44–1.51 Å
B ×2 at 0.3849 0.2204 0.9352; neighbours 3 O at 1.33–1.40 Å
B ×2 at 0.7647 0.9653 0.7018; neighbours 4 O at 1.43–1.51 Å
H ×2 at 0.0133 0.6442 0.2546; neighbours 1 O at 0.97 Å
H ×2 at 0.2448 0.3438 0.0954; neighbours 1 O at 0.99 Å
O ×2 at 0.7421 0.3623 0.4780; neighbours 1 B at 1.34 Å, 3 Sr at 2.53–2.64 Å
O ×2 at 0.4887 0.2720 0.8359; neighbours 2 B at 1.40–1.51 Å, 2 Sr at 2.61–2.64 Å
O ×2 at 0.4890 0.7248 0.3753; neighbours 2 B at 1.40–1.50 Å, 2 Sr at 2.69–2.72 Å
O ×2 at 0.7840 0.0621 0.5832; neighbours 2 B at 1.41–1.51 Å, 2 Sr at 2.62–2.73 Å
O ×2 at 0.8096 0.7498 0.6911; neighbours 2 B at 1.46–1.48 Å, 2 Sr at 2.49–2.67 Å
O ×2 at 0.8664 0.2000 0.1950; neighbours 2 B at 1.45–1.47 Å, 2 Sr at 2.53 Å
O ×2 at 0.0926 0.9265 0.2123; neighbours 2 B at 1.45 Å, 1 Sr at 2.46 Å
O ×2 at 0.4671 0.2748 0.0430; neighbours 1 B at 1.33 Å, 2 Sr at 2.56–2.62 Å
O ×2 at 0.4417 0.0309 0.2689; neighbours 2 B at 1.42 Å, 1 Sr at 2.41 Å
O ×2 at 0.8005 0.8914 0.0823; neighbours 2 B at 1.39–1.51 Å, 2 Sr at 2.63–2.79 Å
O ×2 at 0.9588 0.5190 0.2854; neighbours 1 H at 0.97 Å, 1 B at 1.49 Å, 3 Sr at 2.67–3.31 Å
O ×2 at 0.7698 0.8981 0.2958; neighbours 2 B at 1.44 Å, 1 Sr at 2.45 Å
O ×2 at 0.1263 0.4159 0.1182; neighbours 1 H at 0.99 Å, 1 B at 1.50 Å, 3 Sr at 2.56–3.26 Å
Volume 247.0 Å³ per formula unit, formation energy -6557 kJ/mol

### TmHB2O5
Space group C2/c (No. 15), 72 atoms in the conventional cell
Cell: a = 6.690 Å, b = 9.384 Å, c = 11.184 Å, β = 91.89 °
Tm ×8 at 0.7460 0.0725 0.0518; neighbours 8 O at 2.16–3.07 Å
B ×8 at 0.2295 0.1316 0.7242; neighbours 3 O at 1.33–1.42 Å
B ×8 at 0.7499 0.1039 0.3664; neighbours 4 O at 1.37–1.73 Å
H ×8 at 0.3470 0.6872 0.5991; neighbours 1 O at 0.99 Å
O ×8 at 0.5720 0.0726 0.4181; neighbours 1 B at 1.37 Å, 2 Tm at 2.16–2.31 Å
O ×8 at 0.4133 0.6041 0.4465; neighbours 1 B at 1.39 Å, 2 Tm at 2.30–2.34 Å
O ×8 at 0.2848 0.7196 0.6733; neighbours 1 H at 0.99 Å, 2 B at 1.42–1.73 Å, 1 Tm at 3.07 Å
O ×8 at 0.7796 0.0137 0.2551; neighbours 2 B at 1.39–1.52 Å, 1 Tm at 2.34 Å
O ×8 at 0.2465 0.1967 0.6196; neighbours 1 B at 1.33 Å, 2 Tm at 2.25–2.29 Å
Volume 87.7 Å³ per formula unit, formation energy -2369 kJ/mol

### ZnH10B12O24
Space group P2_1/c (No. 14), 94 atoms in the conventional cell
Cell: a = 11.491 Å, b = 8.532 Å, c = 8.633 Å, β = 102.61 °
Zn ×2 at 0.5000 0.5000 0.5000; neighbours 6 O at 2.04–2.13 Å
B ×4 at 0.9721 0.5976 0.7072; neighbours 3 O at 1.36–1.38 Å
B ×4 at 0.8493 0.6008 0.8950; neighbours 3 O at 1.36 Å
B ×4 at 0.7816 0.4603 0.6403; neighbours 4 O at 1.44–1.51 Å
B ×4 at 0.6470 0.2045 0.5592; neighbours 4 O at 1.43–1.51 Å
B ×4 at 0.5212 0.2514 0.2530; neighbours 4 O at 1.42–1.55 Å
B ×4 at 0.5852 0.5163 0.2045; neighbours 3 O at 1.35–1.39 Å
H ×4 at 0.8227 0.2257 0.7009; neighbours 1 O at 1.00 Å
H ×4 at 0.6815 0.1183 0.3516; neighbours 1 O at 1.00 Å
H ×4 at 0.7649 0.5937 0.0668; neighbours 1 O at 0.98 Å
H ×4 at 0.0878 0.5972 0.5706; neighbours 1 O at 0.98 Å
H ×4 at 0.2903 0.3607 0.4953; neighbours 1 O at 0.97 Å
O ×4 at 0.9487 0.6533 0.8469; neighbours 2 B at 1.37 Å
O ×4 at 0.7743 0.4959 0.8036; neighbours 2 B at 1.37–1.46 Å
O ×4 at 0.8964 0.4992 0.6098; neighbours 2 B at 1.36–1.44 Å
O ×4 at 0.7645 0.2860 0.6194; neighbours 1 H at 1.00 Å, 2 B at 1.51 Å
O ×4 at 0.6302 0.2017 0.3837; neighbours 1 H at 1.00 Å, 2 B at 1.49–1.55 Å
O ×4 at 0.5112 0.4204 0.2698; neighbours 2 B at 1.39–1.46 Å, 1 Zn at 2.13 Å
O ×4 at 0.5511 0.2883 0.6028; neighbours 2 B at 1.43–1.45 Å, 1 Zn at 2.04 Å
O ×4 at 0.8273 0.6546 0.0344; neighbours 1 H at 0.98 Å, 1 B at 1.36 Å
O ×4 at 0.0779 0.6400 0.6719; neighbours 1 H at 0.98 Å, 1 B at 1.37 Å
O ×4 at 0.6600 0.0464 0.6182; neighbours 2 B at 1.36–1.44 Å
O ×4 at 0.4178 0.1739 0.2787; neighbours 2 B at 1.35–1.42 Å
O ×4 at 0.3143 0.4657 0.4739; neighbours 1 H at 0.97 Å, 1 B at 1.45 Å, 1 Zn at 2.12 Å
Volume 413.0 Å³ per formula unit, formation energy -9911 kJ/mol